# Relaxed crystal structures (computed, ±0.03 eV per atom)

Li4Co3Sn2Nb3O16
Space group Cm (No. 8), 56 atoms in the conventional cell
Cell: a = 10.338 Å, b = 6.008 Å, c = 9.776 Å, β = 90.36 °
Li ×2 at 0.3314 0.0000 0.9070
Li ×2 at 0.0069 0.0000 0.9951
Li ×2 at 0.9250 0.0000 0.4696
Li ×2 at 0.6597 0.0000 0.3829
Nb ×2 at 0.1762 0.0000 0.2243
Nb ×4 at 0.5916 0.2466 0.7107
Co ×4 at 0.4199 0.2408 0.2104
Co ×2 at 0.8073 0.0000 0.7128
Sn ×2 at 0.3509 0.0000 0.4860
Sn ×2 at 0.6835 0.0000 0.0053
O ×4 at 0.4226 0.2565 0.6015
O ×2 at 0.4859 0.0000 0.3414
O ×2 at 0.3231 0.0000 0.1005
O ×2 at 0.0111 0.0000 0.3108
O ×2 at 0.0054 0.0000 0.8047
O ×4 at 0.2560 0.2213 0.3525
O ×2 at 0.8531 0.0000 0.0935
O ×2 at 0.1800 0.0000 0.6116
O ×4 at 0.7324 0.2280 0.8486
O ×2 at 0.6484 0.0000 0.5866
O ×4 at 0.5963 0.2555 0.1008
O ×2 at 0.5179 0.0000 0.8267
Volume 303.6 Å³ per formula unit, formation energy -61.03 eV per formula unit

---

Li4Co3Nb3Te2O16
Space group P1 (No. 1), 28 atoms in the conventional cell
Cell: a = 5.995 Å, b = 6.018 Å, c = 10.368 Å, α = 91.09 °, β = 90.06 °, γ = 119.22 °
Li ×1 at 0.6648 0.3286 0.9055
Li ×1 at 0.0028 0.0016 0.9949
Li ×1 at 0.0041 0.0113 0.4844
Li ×1 at 0.3348 0.6728 0.4007
Nb ×1 at 0.8185 0.6411 0.2351
Nb ×1 at 0.1598 0.7982 0.7147
Nb ×1 at 0.6621 0.8128 0.7223
Co ×1 at 0.3429 0.1720 0.2160
Co ×1 at 0.8271 0.1724 0.2161
Co ×1 at 0.1743 0.3721 0.7111
Te ×1 at 0.6311 0.2726 0.4980
Te ×1 at 0.3256 0.6519 0.0203
O ×1 at 0.5158 0.0343 0.3548
O ×1 at 0.6755 0.3538 0.1080
O ×1 at 0.9954 0.9916 0.3017
O ×1 at 0.0021 0.0043 0.8098
O ×1 at 0.1636 0.3291 0.1007
O ×1 at 0.8646 0.7201 0.6038
O ×1 at 0.3564 0.6884 0.5972
O ×1 at 0.4905 0.9789 0.8153
O ×1 at 0.3159 0.1333 0.5914
O ×1 at 0.8170 0.1392 0.5906
O ×1 at 0.5211 0.5141 0.3300
O ×1 at 0.9867 0.5112 0.3327
O ×1 at 0.9999 0.5244 0.8258
O ×1 at 0.5262 0.5242 0.8190
O ×1 at 0.1626 0.8221 0.1039
O ×1 at 0.6583 0.8237 0.1037
Volume 326.4 Å³ per formula unit, formation energy -56.56 eV per formula unit

---

Li4Co3Nb2V3O16
Space group Cm (No. 8), 56 atoms in the conventional cell
Cell: a = 10.134 Å, b = 5.894 Å, c = 9.629 Å, β = 91.10 °
Li ×2 at 0.1639 0.5000 0.0937
Li ×2 at 0.5028 0.5000 0.0083
Li ×2 at 0.4929 0.5000 0.5127
Li ×2 at 0.8349 0.5000 0.5968
Nb ×2 at 0.1474 0.5000 0.5113
Nb ×2 at 0.8437 0.5000 0.9985
V ×2 at 0.3274 0.5000 0.7693
V ×4 at 0.8987 0.7501 0.2797
Co ×4 at 0.0939 0.7463 0.7888
Co ×2 at 0.6662 0.5000 0.2952
O ×4 at 0.0734 0.7471 0.4065
O ×2 at 0.0198 0.5000 0.6516
O ×2 at 0.1928 0.5000 0.8938
O ×2 at 0.4931 0.5000 0.7009
O ×2 at 0.4909 0.5000 0.1964
O ×4 at 0.2513 0.7165 0.6472
O ×2 at 0.6719 0.5000 0.9215
O ×2 at 0.3299 0.5000 0.3966
O ×4 at 0.7651 0.7341 0.1620
O ×2 at 0.8443 0.5000 0.3949
O ×4 at 0.9183 0.7464 0.9095
O ×2 at 0.9787 0.5000 0.1647
Volume 287.5 Å³ per formula unit, formation energy -64.94 eV per formula unit

---

LiSrCoNdO4
Space group Pmm2 (No. 25), 8 atoms in the conventional cell
Cell: a = 3.313 Å, b = 3.674 Å, c = 8.636 Å
Sr ×1 at 0.0000 0.0000 0.6643
Li ×1 at 0.5000 0.5000 0.9633
Nd ×1 at 0.5000 0.5000 0.3404
Co ×1 at 0.0000 0.0000 0.0382
O ×1 at 0.0000 0.0000 0.3680
O ×1 at 0.5000 0.5000 0.5952
O ×1 at 0.0000 0.5000 0.1141
O ×1 at 0.5000 0.0000 0.9073
Volume 105.1 Å³ per formula unit, formation energy -20.68 eV per formula unit

---

Li2Co3NiO8
Space group C2/m (No. 12), 28 atoms in the conventional cell
Cell: a = 9.623 Å, b = 5.588 Å, c = 5.702 Å, β = 123.75 °
Li ×2 at 0.5000 0.0000 0.0000
Li ×2 at 0.5000 0.5000 0.0000
Co ×2 at 0.5000 0.0000 0.5000
Co ×4 at 0.7500 0.2500 0.5000
Ni ×2 at 0.0000 0.0000 0.5000
O ×4 at 0.7650 0.0000 0.2958
O ×4 at 0.2647 0.0000 0.2976
O ×8 at 0.5157 0.2520 0.2911
Volume 127.5 Å³ per formula unit, formation energy -19.45 eV per formula unit

---

Li4Co2Ni5O12
Space group P1 (No. 1), 69 atoms in the conventional cell
Cell: a = 4.913 Å, b = 9.540 Å, c = 12.899 Å, α = 80.16 °, β = 80.03 °, γ = 85.19 °
Li: neighbours 6 O at 1.91–2.35 Å
Co: neighbours 6 O at 1.86–1.95 Å
Ni: neighbours 6 O at 1.86–2.15 Å
O: neighbours 1 Co at 1.86–1.95 Å, 2 to 3 Ni at 1.86–2.15 Å, 1 to 3 Li at 1.91–2.35 Å
Volume 195.2 Å³ per formula unit, formation energy -33.24 eV per formula unit